Crystal structures (calculated, ±0.03 eV per atom)

Sn2ReSe
Space group F-43m (No. 216), 16 atoms in the conventional cell
Cell: a = 6.787 Å
Re ×4 at 0.2500 0.2500 0.2500
Sn ×4 at 0.7500 0.2500 0.2500
Sn ×4 at 0.0000 0.0000 0.0000
Se ×4 at 0.5000 0.5000 0.5000
Volume 78.1 Å³ per formula unit, formation energy 2.76 eV per formula unit

---

TaReSe4
Space group P-6m2 (No. 187), 6 atoms in the conventional cell
Cell: a = 3.398 Å, c = 12.414 Å
Ta ×1 at 0.3333 0.6667 0.5000
Re ×1 at 0.6667 0.3333 0.0000
Se ×2 at 0.6667 0.3333 0.6348
Se ×2 at 0.3333 0.6667 0.8737
Volume 124.2 Å³ per formula unit, formation energy -3.35 eV per formula unit

---

TaReSe4
Space group Pm (No. 6), 6 atoms in the conventional cell
Cell: a = 5.944 Å, b = 3.303 Å, c = 6.481 Å, β = 92.10 °
Ta ×1 at 0.6934 0.5000 0.0095
Re ×1 at 0.3037 0.0000 0.9904
Se ×1 at 0.0911 0.5000 0.2154
Se ×1 at 0.3971 0.5000 0.7169
Se ×1 at 0.9218 0.0000 0.7791
Se ×1 at 0.5930 0.0000 0.2887
Volume 127.2 Å³ per formula unit, formation energy -3.88 eV per formula unit